Crystal structures of Fe2Ti4O (computed, from a machine-learned potential, ±1.1 kcal/mol)

a) Fd-3m, 89.1 Å³ per formula unit, energy above the lowest 0.0 kcal/mol; a = 11.255 Å; origin choice 2
   Ti (0.625, 0.937, 0.125): 2 O at 2.11 Å, 4 Fe at 2.64–2.89 Å, 2 Ti at 2.90 Å
   Ti (0.500, 0.500, 0.000): 6 Fe at 2.45 Å, 12 Ti at 2.90–3.98 Å
   Fe (0.790, 0.290, 0.290): 9 Ti at 2.45–2.89 Å, 3 Fe at 2.70 Å
   O (0.500, 0.000, 0.000): 6 Ti at 2.11 Å
b) F-43m, 90.9 Å³ per formula unit, energy above the lowest 20.7 kcal/mol; a = 11.328 Å
   Ti (0.750, 0.435, 0.250): 2 O at 2.11 Å, 4 Fe at 2.72–2.94 Å, 2 Ti at 2.94 Å
   Ti (0.000, 0.310, 0.500): 2 O at 2.14 Å, 2 Ti at 2.68 Å, 4 Fe at 2.89 Å
   Ti (0.833, 0.167, 0.833): 3 Fe at 2.48 Å, 9 Ti at 2.67–2.94 Å
   Fe (0.623, 0.377, 0.623): 3 Fe at 2.41 Å, 9 Ti at 2.48–2.94 Å
   Fe (0.919, 0.081, 0.419): 6 Fe at 2.41–2.58 Å, 6 Ti at 2.72–2.90 Å
   O (0.625, 0.375, 0.125): 6 Ti at 2.11–2.14 Å

* * *

Crystal structures of Fe2TiO4 (±5 kJ/mol)

1) Pmc2_1, 68.7 Å³ per formula unit, energy above the lowest 62.0 kJ/mol; a = 2.902 Å, b = 9.654 Å, c = 9.808 Å
   Ti: 6 O at 1.92–2.06 Å, 1 Ti at 2.88 Å
   Fe: 6 to 7 O at 1.89–2.37 Å
   O: 0 to 4 Ti at 1.92–2.06 Å, 0 to 5 Fe at 1.89–2.37 Å

2) Cm, 76.6 Å³ per formula unit, energy above the lowest 10.1 kJ/mol; a = 10.554 Å, b = 5.928 Å, c = 19.816 Å, β = 98.5 °
   Ti: 4 to 6 O at 1.81–2.20 Å
   Fe: 4 to 6 O at 1.94–2.21 Å
   O: 0 to 2 Ti at 1.81–2.20 Å, 2 to 4 Fe at 1.94–2.21 Å

3) C2/c, 76.6 Å³ per formula unit, energy above the lowest 0.0 kJ/mol; a = 10.299 Å, b = 6.094 Å, c = 10.214 Å, β = 107.1 °
   Ti: 6 O at 1.87–2.08 Å
   Fe: 4 to 6 O at 1.99–2.18 Å
   O: 1 to 2 Ti at 1.87–2.08 Å, 2 to 3 Fe at 1.99–2.18 Å

4) C2/c, 76.6 Å³ per formula unit, energy above the lowest 9.8 kJ/mol; a = 8.252 Å, b = 8.790 Å, c = 5.870 Å, β = 134.0 °
   Ti: 6 O at 1.94–1.99 Å
   Fe: 4 to 6 O at 1.98–2.18 Å
   O: 1 to 2 Ti at 1.94–1.99 Å, 2 to 3 Fe at 1.98–2.18 Å

5) Cmc2_1, 69.0 Å³ per formula unit, energy above the lowest 35.6 kJ/mol; a = 2.916 Å, b = 9.603 Å, c = 9.863 Å
   Ti: 6 O at 1.88–2.03 Å
   Fe: 6 O at 2.01–2.29 Å
   O: 1 to 2 Ti at 1.88–2.03 Å, 2 to 4 Fe at 2.01–2.29 Å